Relaxed crystal structures (calculated, ±0.05 eV/atom)

### Sc4Fe
Space group P-1 (No. 2), 10 atoms in the conventional cell
Cell: a = 5.572 Å, b = 5.937 Å, c = 7.392 Å, α = 82.95 °, β = 74.79 °, γ = 63.78 °
Sc ×2 at 0.7802 0.1847 0.1872; neighbours 2 Fe at 2.76–3.30 Å, 12 Sc at 3.12–4.20 Å
Sc ×2 at 0.1798 0.6076 0.2702; neighbours 3 Fe at 2.61–3.08 Å, 11 Sc at 3.10–4.20 Å
Sc ×2 at 0.2639 0.0609 0.4013; neighbours 4 Fe at 2.80–3.70 Å, 10 Sc at 3.10–3.46 Å
Sc ×2 at 0.3106 0.2646 0.9403; neighbours 1 Fe at 2.70 Å, 11 Sc at 3.09–3.46 Å
Fe ×2 at 0.6652 0.5687 0.4176; neighbours 1 Fe at 2.33 Å, 10 Sc at 2.61–3.70 Å
Volume 105.8 Å³ per formula unit, formation energy 0.009 eV/atom

### Sc29Fe6
Space group Pm-3 (No. 200), 140 atoms in the conventional cell
Cell: a = 14.406 Å
Sc ×1 at 0.0000 0.0000 0.0000; neighbours 12 Sc at 3.14 Å
Sc ×1 at 0.5000 0.5000 0.5000; neighbours 12 Sc at 3.17 Å
Sc ×6 at 0.3731 0.0000 0.0000; neighbours 2 Fe at 2.97 Å, 13 Sc at 3.14–4.17 Å
Sc ×6 at 0.2603 0.5000 0.0000; neighbours 2 Fe at 2.57 Å, 12 Sc at 3.03–4.17 Å
Sc ×6 at 0.1223 0.5000 0.5000; neighbours 2 Fe at 2.88 Å, 13 Sc at 3.17–3.88 Å
Sc ×12 at 0.0000 0.1124 0.1866; neighbours 1 Fe at 2.45 Å, 11 Sc at 3.04–3.32 Å
Sc ×12 at 0.0000 0.3959 0.3277; neighbours 3 Fe at 2.79–2.85 Å, 10 Sc at 3.00–3.40 Å
Sc ×12 at 0.5000 0.3874 0.3112; neighbours 1 Fe at 2.39 Å, 11 Sc at 3.16–3.35 Å
Sc ×12 at 0.5000 0.1449 0.1077; neighbours 3 Fe at 2.46–3.48 Å, 11 Sc at 3.03–4.18 Å
Sc ×24 at 0.2923 0.1823 0.1138; neighbours 3 Fe at 2.97–3.56 Å, 10 Sc at 3.04–3.31 Å
Sc ×24 at 0.1998 0.3079 0.3866; neighbours 3 Fe at 3.02–3.35 Å, 11 Sc at 3.12–3.41 Å
Fe ×12 at 0.0000 0.2022 0.3313; neighbours 12 Sc at 2.45–3.48 Å
Fe ×12 at 0.5000 0.3054 0.1670; neighbours 11 Sc at 2.39–3.56 Å
Volume 747.5 Å³ per formula unit, formation energy −0.021 eV/atom

### ScFe2
Space group Fd-3m (No. 227), 24 atoms in the conventional cell, origin choice 2
Cell: a = 7.010 Å
Sc ×8 at 0.1250 0.1250 0.1250; neighbours 12 Fe at 2.91 Å, 4 Sc at 3.04 Å
Fe ×16 at 0.7500 0.5000 0.7500; neighbours 6 Fe at 2.48 Å, 6 Sc at 2.91 Å
Volume 43.1 Å³ per formula unit, formation energy −0.222 eV/atom

### Sc2Fe3Si5
Space group P4/mnc (No. 128), 40 atoms in the conventional cell
Cell: a = 10.150 Å, c = 5.264 Å
Sc ×8 at 0.9306 0.7634 0.5000; neighbours 9 Si at 2.65–2.96 Å, 7 Fe at 2.97–3.41 Å, 4 Sc at 3.54–3.83 Å
Fe ×8 at 0.8771 0.1431 0.0000; neighbours 6 Si at 2.30–2.35 Å, 2 Fe at 2.71 Å, 5 Sc at 2.97–3.41 Å
Fe ×4 at 0.0000 0.5000 0.2500; neighbours 6 Si at 2.28–2.55 Å, 2 Fe at 2.63 Å, 4 Sc at 3.06 Å
Si ×8 at 0.8183 0.5280 0.5000; neighbours 4 Fe at 2.28–2.35 Å, 2 Si at 2.47 Å, 3 Sc at 2.65–2.79 Å
Si ×4 at 0.0000 0.0000 0.7440; neighbours 4 Fe at 2.34 Å, 1 Si at 2.57 Å, 4 Sc at 2.81 Å
Si ×8 at 0.1774 0.6774 0.7500; neighbours 3 Fe at 2.31–2.55 Å, 4 Si at 2.47–2.63 Å, 4 Sc at 2.95 Å
Volume 135.6 Å³ per formula unit, formation energy −0.611 eV/atom

### ScFeSi2
Space group Cmce (No. 64), 96 atoms in the conventional cell
Cell: a = 5.056 Å, b = 18.829 Å, c = 14.200 Å
Sc ×8 at 0.5000 0.3774 0.0845; neighbours 8 Si at 2.75–2.88 Å, 4 Fe at 2.97–3.01 Å, 5 Sc at 3.21–4.08 Å
Sc ×8 at 0.5000 0.2033 0.8195; neighbours 7 Si at 2.70–2.81 Å, 5 Fe at 2.99–3.17 Å, 5 Sc at 3.21–3.67 Å
Sc ×8 at 0.0000 0.0330 0.1773; neighbours 8 Si at 2.74–2.87 Å, 5 Fe at 2.93–3.16 Å, 4 Sc at 3.21–4.08 Å
Fe ×8 at 0.7500 0.2500 0.5000; neighbours 6 Si at 2.41–2.46 Å, 2 Fe at 2.53 Å, 4 Sc at 2.97–2.99 Å
Fe ×8 at 0.7500 0.1621 0.2500; neighbours 6 Si at 2.42–2.48 Å, 2 Fe at 2.53 Å, 4 Sc at 2.93–3.00 Å
Fe ×8 at 0.0000 0.4594 0.1228; neighbours 6 Si at 2.30–2.49 Å, 6 Sc at 2.98–3.17 Å
Si ×8 at 0.5000 0.1398 0.9928; neighbours 1 Si at 2.35 Å, 3 Fe at 2.43–2.49 Å, 3 Sc at 2.74–2.78 Å
Si ×8 at 0.5000 0.2375 0.1439; neighbours 4 Fe at 2.41 Å, 4 Sc at 2.73–2.81 Å
Si ×8 at 0.5000 0.0875 0.1434; neighbours 1 Si at 2.35 Å, 3 Fe at 2.42 Å, 3 Sc at 2.74–2.77 Å
Si ×8 at 0.5000 0.1667 0.4001; neighbours 4 Fe at 2.46–2.48 Å, 3 Sc at 2.70–2.75 Å
Si ×8 at 0.2500 0.4141 0.2500; neighbours 2 Fe at 2.36 Å, 2 Si at 2.53 Å, 6 Sc at 2.73–2.77 Å
Si ×8 at 0.2432 0.5000 0.5000; neighbours 2 Fe at 2.30 Å, 2 Si at 2.46–2.60 Å, 4 Sc at 2.87 Å
Volume 56.3 Å³ per formula unit, formation energy −0.620 eV/atom

### Sc2Fe3Si
Space group Amm2 (No. 38), 24 atoms in the conventional cell
Cell: a = 8.066 Å, b = 5.006 Å, c = 8.558 Å
Sc ×4 at 0.1911 0.0000 0.6697; neighbours 8 Fe at 2.84–2.94 Å, 4 Si at 2.91–2.93 Å, 4 Sc at 3.03–3.08 Å
Sc ×4 at 0.3139 0.0000 0.3319; neighbours 10 Fe at 2.88–2.93 Å, 2 Si at 2.91 Å, 4 Sc at 3.00–3.06 Å
Fe ×2 at 0.0000 0.0000 0.1680; neighbours 4 Si at 2.47 Å, 2 Fe at 2.48 Å, 6 Sc at 2.89–2.94 Å
Fe ×4 at 0.5000 0.7517 0.5821; neighbours 6 Fe at 2.45–2.52 Å, 6 Sc at 2.88–2.90 Å
Fe ×2 at 0.5000 0.0000 0.8285; neighbours 6 Fe at 2.45–2.51 Å, 6 Sc at 2.84–2.92 Å
Fe ×4 at 0.2509 0.0000 0.0003; neighbours 4 Fe at 2.47–2.49 Å, 2 Si at 2.49 Å, 6 Sc at 2.87–2.93 Å
Si ×4 at 0.0000 0.2483 0.4177; neighbours 4 Fe at 2.47 Å, 2 Si at 2.49–2.52 Å, 6 Sc at 2.91–2.93 Å
Volume 86.4 Å³ per formula unit, formation energy −0.395 eV/atom


Relaxed crystal structure (±5 kJ/mol per atom)

### Sc2FeSi2
Space group C2/m (No. 12), 20 atoms in the conventional cell
Cell: a = 9.866 Å, b = 3.971 Å, c = 9.370 Å, β = 118.30 °
Sc ×4 at 0.8147 0.0000 0.8920; neighbours 6 Si at 2.71–2.95 Å, 2 Fe at 3.04 Å, 9 Sc at 3.23–3.97 Å
Sc ×4 at 0.5016 0.5000 0.6729; neighbours 7 Si at 2.72–3.17 Å, 4 Fe at 2.83–2.90 Å, 7 Sc at 3.22–3.97 Å
Fe ×4 at 0.2294 0.5000 0.3719; neighbours 4 Si at 2.27–2.39 Å, 6 Sc at 2.83–3.04 Å, 2 Fe at 2.99 Å
Si ×4 at 0.4910 0.0000 0.1246; neighbours 1 Fe at 2.39 Å, 1 Si at 2.42 Å, 7 Sc at 2.72–2.95 Å
Si ×4 at 0.3558 0.0000 0.4351; neighbours 3 Fe at 2.27–2.33 Å, 1 Si at 2.51 Å, 6 Sc at 2.71–3.17 Å
Volume 80.8 Å³ per formula unit, formation energy -373 kJ/mol